Relaxed crystal structures (computed, ±0.05 eV/atom)

SmFe12
Space group I4/mmm (No. 139), 26 atoms in the conventional cell
Cell: a = 8.495 Å, c = 4.723 Å
Sm ×2 at 0.0000 0.0000 0.0000; neighbours 20 Fe at 3.05–3.23 Å, 2 Sm at 4.72 Å
Fe ×8 at 0.2500 0.2500 0.7500; neighbours 10 Fe at 2.36–2.60 Å, 2 Sm at 3.23 Å
Fe ×8 at 0.5000 0.8590 0.5000; neighbours 13 Fe at 2.39–2.91 Å, 1 Sm at 3.05 Å
Fe ×8 at 0.5000 0.2725 0.0000; neighbours 10 Fe at 2.44–2.73 Å, 2 Sm at 3.05 Å
Volume 170.4 Å³ per formula unit, formation energy 0.037 eV/atom

---

K10LiZr6H4O2F35
Space group P2_1 (No. 4), 116 atoms in the conventional cell
Cell: a = 7.419 Å, b = 10.894 Å, c = 20.289 Å, β = 96.89 °
K ×2 at 0.2515 0.6692 0.0072; neighbours 9 F at 2.58–3.38 Å, 1 O at 2.77 Å
K ×2 at 0.8916 0.6712 0.2834; neighbours 9 F at 2.59–3.43 Å
K ×2 at 0.2267 0.6875 0.4587; neighbours 10 F at 2.59–3.42 Å
K ×2 at 0.7142 0.6703 0.7338; neighbours 9 F at 2.65–3.07 Å, 1 O at 2.70 Å
K ×2 at 0.7934 0.8210 0.0513; neighbours 10 F at 2.68–3.19 Å, 1 O at 3.07 Å
K ×2 at 0.4966 0.8667 0.8770; neighbours 9 F at 2.59–3.26 Å, 1 O at 3.11 Å
K ×2 at 0.1734 0.8253 0.7122; neighbours 9 F at 2.52–3.36 Å
K ×2 at 0.8094 0.8434 0.5525; neighbours 9 F at 2.58–3.33 Å, 1 O at 2.86 Å
K ×2 at 0.5375 0.8771 0.3674; neighbours 8 F at 2.54–3.04 Å, 1 O at 3.46 Å
K ×2 at 0.2343 0.8225 0.1911; neighbours 9 F at 2.63–3.17 Å, 1 O at 3.41 Å
Li ×2 at 0.9847 0.6717 0.8707; neighbours 6 F at 1.98–2.09 Å
Zr ×2 at 0.0109 0.4708 0.1282; neighbours 7 F at 1.99–2.18 Å
Zr ×2 at 0.6974 0.5271 0.9474; neighbours 7 F at 2.00–2.18 Å
Zr ×2 at 0.2774 0.5187 0.7994; neighbours 7 F at 1.99–2.17 Å
Zr ×2 at 0.3780 0.5297 0.2994; neighbours 7 F at 1.98–2.15 Å
Zr ×2 at 0.0047 0.5071 0.6063; neighbours 7 F at 1.99–2.15 Å
Zr ×2 at 0.7131 0.5163 0.4480; neighbours 8 F at 2.01–2.27 Å
H ×2 at 0.4474 0.7299 0.5990; neighbours 1 O at 0.97 Å
H ×2 at 0.5436 0.6139 0.5764; neighbours 1 O at 0.96 Å
H ×2 at 0.5382 0.6499 0.1597; neighbours 1 O at 0.97 Å
H ×2 at 0.6294 0.6057 0.0994; neighbours 1 O at 0.96 Å
O ×2 at 0.5590 0.6830 0.6063; neighbours 2 H at 0.96 Å, 3 K at 2.70–3.46 Å
O ×2 at 0.5266 0.6508 0.1116; neighbours 2 H at 0.96 Å, 4 K at 2.77–3.41 Å
F ×2 at 0.7982 0.5285 0.0529; neighbours 2 Zr at 2.15–2.18 Å, 2 K at 3.19–3.26 Å
F ×2 at 0.1939 0.5429 0.2113; neighbours 2 Zr at 2.12–2.18 Å, 2 K at 3.09–3.15 Å
F ×2 at 0.1722 0.4556 0.0568; neighbours 1 Zr at 1.99 Å, 3 K at 2.63–2.83 Å
F ×2 at 0.8266 0.4943 0.1931; neighbours 1 Zr at 2.03 Å, 3 K at 2.66–2.98 Å
F ×2 at 0.1608 0.3260 0.1670; neighbours 1 Zr at 2.03 Å, 1 Li at 2.09 Å, 2 K at 2.71–2.83 Å
F ×2 at 0.8571 0.3180 0.1019; neighbours 1 Li at 2.02 Å, 1 Zr at 2.05 Å, 2 K at 2.76–2.78 Å
F ×2 at 0.0349 0.6548 0.1174; neighbours 1 Zr at 2.03 Å, 3 K at 2.69–2.91 Å
F ×2 at 0.4854 0.4588 0.8748; neighbours 2 Zr at 2.14 Å, 2 K at 3.00–3.09 Å
F ×2 at 0.5528 0.6799 0.9559; neighbours 1 Zr at 2.00 Å, 3 K at 2.58–2.91 Å
F ×2 at 0.8451 0.3750 0.9416; neighbours 1 Zr at 2.00 Å, 3 K at 2.61–2.75 Å
F ×2 at 0.5179 0.4364 0.9968; neighbours 1 Zr at 2.02 Å, 4 K at 2.68–3.38 Å
F ×2 at 0.9076 0.6502 0.9610; neighbours 1 Li at 2.00 Å, 1 Zr at 2.05 Å, 2 K at 2.62–2.81 Å
F ×2 at 0.7729 0.5605 0.8549; neighbours 1 Li at 1.98 Å, 1 Zr at 2.06 Å, 2 K at 2.72–2.75 Å
F ×2 at 0.1929 0.5190 0.6931; neighbours 2 Zr at 2.12–2.17 Å, 2 K at 2.91–3.36 Å
F ×2 at 0.4103 0.6770 0.7959; neighbours 1 Zr at 1.99 Å, 3 K at 2.67–2.81 Å
F ×2 at 0.1362 0.3602 0.7980; neighbours 1 Zr at 2.02 Å, 3 K at 2.63–3.07 Å
F ×2 at 0.4803 0.4436 0.7532; neighbours 1 Zr at 2.04 Å, 3 K at 2.54–3.07 Å
F ×2 at 0.1852 0.5468 0.8894; neighbours 1 Li at 2.02 Å, 1 Zr at 2.05 Å, 2 K at 2.73 Å
F ×2 at 0.0571 0.6332 0.7820; neighbours 1 Li at 1.98 Å, 1 Zr at 2.05 Å, 2 K at 2.65–2.72 Å
F ×2 at 0.6568 0.5489 0.3414; neighbours 2 Zr at 2.15–2.18 Å, 2 K at 2.59–3.01 Å
F ×2 at 0.4209 0.4934 0.4026; neighbours 2 Zr at 2.12–2.27 Å, 2 K at 2.61–2.87 Å
F ×2 at 0.2524 0.6820 0.3284; neighbours 1 Zr at 2.02 Å, 4 K at 2.67–3.17 Å
F ×2 at 0.4846 0.3869 0.2582; neighbours 1 Zr at 1.98 Å, 3 K at 2.62–2.80 Å
F ×2 at 0.4949 0.6549 0.2426; neighbours 1 Zr at 2.04 Å, 2 K at 2.77–2.97 Å
F ×2 at 0.1691 0.4209 0.3158; neighbours 1 Zr at 2.01 Å, 4 K at 2.74–3.43 Å
F ×2 at 0.8659 0.6156 0.5271; neighbours 2 Zr at 2.14 Å, 2 K at 2.58–3.25 Å
F ×2 at 0.9007 0.4031 0.5201; neighbours 2 Zr at 2.15–2.26 Å, 2 K at 2.59–2.83 Å
F ×2 at 0.7967 0.4611 0.6547; neighbours 1 Zr at 1.99 Å, 2 K at 2.63–2.89 Å
F ×2 at 0.2214 0.5340 0.5574; neighbours 1 Zr at 2.01 Å, 3 K at 2.61–3.04 Å
F ×2 at 0.9773 0.6783 0.6399; neighbours 1 Zr at 2.00 Å, 3 K at 2.52–2.89 Å
F ×2 at 0.0987 0.3334 0.6232; neighbours 1 Zr at 2.03 Å, 3 K at 2.59–3.19 Å
F ×2 at 0.9558 0.5415 0.4148; neighbours 1 Zr at 2.02 Å, 3 K at 2.63–3.00 Å
F ×2 at 0.5703 0.4694 0.5225; neighbours 1 Zr at 2.01 Å, 3 K at 2.66–3.42 Å
F ×2 at 0.7125 0.3434 0.4115; neighbours 1 Zr at 2.02 Å, 2 K at 2.75–3.12 Å
F ×2 at 0.6010 0.6861 0.4454; neighbours 1 Zr at 2.03 Å, 3 K at 2.62–3.04 Å
Volume 814.0 Å³ per formula unit, formation energy -3.409 eV/atom

---

Li2NiN
Space group P6/mmm (No. 191), 4 atoms in the conventional cell
Cell: a = 3.750 Å, c = 3.528 Å
Li ×2 at 0.3333 0.6667 0.0000; neighbours 3 N at 2.17 Å
Ni ×1 at 0.0000 0.0000 0.5000; neighbours 2 N at 1.76 Å
N ×1 at 0.0000 0.0000 0.0000; neighbours 2 Ni at 1.76 Å, 6 Li at 2.17 Å
Volume 43.0 Å³ per formula unit, formation energy -0.352 eV/atom

---

LiSnP4O12
Space group P2_1 (No. 4), 72 atoms in the conventional cell
Cell: a = 9.876 Å, b = 9.006 Å, c = 10.620 Å, β = 93.42 °
Li ×2 at 0.9865 0.8127 0.8131; neighbours 4 O at 1.86–2.10 Å
Li ×2 at 0.4936 0.6229 0.6948; neighbours 4 O at 1.82–2.20 Å
Sn ×2 at 0.4572 0.7666 0.2665; neighbours 6 O at 1.97–2.05 Å
Sn ×2 at 0.9668 0.7573 0.1992; neighbours 4 O at 2.20–2.44 Å
P ×2 at 0.2571 0.2598 0.5392; neighbours 4 O at 1.47–1.58 Å
P ×2 at 0.1887 0.7281 0.5946; neighbours 4 O at 1.46–1.64 Å
P ×2 at 0.6994 0.7395 0.8976; neighbours 4 O at 1.47–1.62 Å
P ×2 at 0.6819 0.9585 0.1047; neighbours 4 O at 1.47–1.57 Å
P ×2 at 0.3437 0.0491 0.8902; neighbours 4 O at 1.47–1.57 Å
P ×2 at 0.2170 0.5350 0.3791; neighbours 4 O at 1.46–1.58 Å
P ×2 at 0.7271 0.2665 0.0155; neighbours 4 O at 1.46–1.59 Å
P ×2 at 0.7656 0.4668 0.5980; neighbours 4 O at 1.46–1.57 Å
O ×2 at 0.3400 0.6276 0.3539; neighbours 1 P at 1.51 Å, 1 Sn at 1.97 Å
O ×2 at 0.7174 0.9018 0.5414; neighbours 2 P at 1.57–1.58 Å
O ×2 at 0.3654 0.3640 0.0137; neighbours 2 P at 1.57–1.62 Å
O ×2 at 0.6810 0.1674 0.3552; neighbours 1 P at 1.47 Å, 1 Li at 1.82 Å
O ×2 at 0.4727 0.0972 0.8333; neighbours 1 P at 1.51 Å, 1 Sn at 2.00 Å
O ×2 at 0.8728 0.2736 0.0459; neighbours 1 P at 1.46 Å, 1 Li at 2.01 Å
O ×2 at 0.8256 0.9386 0.1471; neighbours 1 P at 1.47 Å, 1 Sn at 2.20 Å
O ×2 at 0.7762 0.3888 0.4683; neighbours 2 P at 1.56–1.64 Å
O ×2 at 0.6195 0.4435 0.6397; neighbours 1 P at 1.55 Å, 1 Sn at 2.05 Å, 1 Li at 2.14 Å
O ×2 at 0.1259 0.9269 0.3088; neighbours 1 P at 1.46 Å, 1 Sn at 2.44 Å
O ×2 at 0.3546 0.0924 0.0337; neighbours 2 P at 1.57–1.62 Å
O ×2 at 0.3178 0.7924 0.1212; neighbours 1 P at 1.51 Å, 1 Sn at 2.02 Å
O ×2 at 0.6445 0.3760 0.1004; neighbours 2 P at 1.57–1.59 Å
O ×2 at 0.8477 0.7460 0.9156; neighbours 1 P at 1.47 Å, 1 Li at 1.90 Å
O ×2 at 0.2163 0.0989 0.8246; neighbours 1 P at 1.47 Å, 1 Sn at 2.30 Å
O ×2 at 0.1265 0.4873 0.2725; neighbours 1 P at 1.46 Å, 1 Li at 2.10 Å
O ×2 at 0.2253 0.1364 0.4363; neighbours 2 P at 1.57 Å
O ×2 at 0.3954 0.2217 0.5990; neighbours 1 P at 1.51 Å, 1 Sn at 2.02 Å
O ×2 at 0.1416 0.2811 0.6188; neighbours 1 P at 1.47 Å, 1 Sn at 2.27 Å
O ×2 at 0.4236 0.4305 0.8002; neighbours 1 P at 1.51 Å, 1 Sn at 2.04 Å, 1 Li at 2.20 Å
O ×2 at 0.9270 0.2523 0.3287; neighbours 1 P at 1.46 Å, 1 Li at 1.86 Å
O ×2 at 0.3764 0.2448 0.2257; neighbours 1 P at 1.47 Å, 1 Li at 1.85 Å
O ×2 at 0.6532 0.1206 0.0583; neighbours 2 P at 1.56–1.58 Å
O ×2 at 0.8656 0.1297 0.5258; neighbours 2 P at 1.58–1.62 Å
Volume 235.7 Å³ per formula unit, formation energy -2.351 eV/atom

---

NiGaFeO4
Space group Imma (No. 74), 28 atoms in the conventional cell
Cell: a = 5.834 Å, b = 5.876 Å, c = 8.280 Å
Ga ×4 at 0.0000 0.0000 0.5000; neighbours 6 O at 1.97–1.99 Å
Fe ×4 at 0.5000 0.7500 0.3696; neighbours 4 O at 1.87–1.92 Å
Ni ×4 at 0.2500 0.2500 0.2500; neighbours 6 O at 2.04 Å
O ×8 at 0.2311 0.7500 0.5032; neighbours 1 Fe at 1.92 Å, 2 Ga at 1.99 Å, 1 Ni at 2.05 Å
O ×8 at 0.5000 0.0088 0.2373; neighbours 1 Fe at 1.87 Å, 1 Ga at 1.97 Å, 2 Ni at 2.04 Å
Volume 71.0 Å³ per formula unit, formation energy -1.805 eV/atom

---

K6MgBi2O8
Space group P1 (No. 1), 17 atoms in the conventional cell
Cell: a = 6.156 Å, b = 6.605 Å, c = 7.897 Å, α = 92.25 °, β = 93.57 °, γ = 101.81 °
K ×1 at 0.3702 0.6322 0.1829; neighbours 4 O at 2.70–2.73 Å
K ×1 at 0.7765 0.0919 0.9008; neighbours 6 O at 2.46–2.91 Å
K ×1 at 0.7277 0.8445 0.5254; neighbours 5 O at 2.63–2.82 Å
K ×1 at 0.3064 0.1663 0.4788; neighbours 6 O at 2.67–3.36 Å
K ×1 at 0.2880 0.2074 0.9144; neighbours 7 O at 2.60–3.54 Å
K ×1 at 0.9672 0.8460 0.1636; neighbours 5 O at 2.54–2.88 Å
Mg ×1 at 0.7580 0.5369 0.8229; neighbours 4 O at 1.96–2.03 Å
Bi ×1 at 0.7937 0.3226 0.2749; neighbours 3 O at 2.03–2.12 Å
Bi ×1 at 0.2096 0.6710 0.6797; neighbours 5 O at 2.01–2.13 Å
O ×1 at 0.9828 0.7977 0.8233; neighbours 1 Mg at 1.98 Å, 1 Bi at 2.13 Å, 4 K at 2.60–2.99 Å
O ×1 at 0.0804 0.2617 0.1919; neighbours 1 Bi at 2.03 Å, 5 K at 2.65–2.91 Å
O ×1 at 0.4719 0.5111 0.6857; neighbours 1 Mg at 1.98 Å, 1 Bi at 2.10 Å, 3 K at 2.73–2.86 Å
O ×1 at 0.6875 0.4529 0.0513; neighbours 1 Mg at 1.96 Å, 1 Bi at 2.12 Å, 4 K at 2.72–2.88 Å
O ×1 at 0.4331 0.9396 0.7251; neighbours 1 Bi at 2.01 Å, 4 K at 2.46–2.67 Å
O ×1 at 0.6199 0.0199 0.2290; neighbours 1 Bi at 2.07 Å, 6 K at 2.69–3.54 Å
O ×1 at 0.1204 0.7219 0.4381; neighbours 1 Bi at 2.01 Å, 4 K at 2.54–2.92 Å
O ×1 at 0.9868 0.3964 0.7207; neighbours 1 Mg at 2.03 Å, 1 Bi at 2.09 Å, 3 K at 2.67–3.36 Å
Volume 313.2 Å³ per formula unit, formation energy -1.588 eV/atom

---

BaCoPr2S5
Space group I4/mcm (No. 140), 36 atoms in the conventional cell
Cell: a = 7.785 Å, c = 13.505 Å
Ba ×4 at 0.0000 0.0000 0.2500; neighbours 10 S at 3.35–3.38 Å
Pr ×8 at 0.1621 0.3379 0.0000; neighbours 8 S at 2.77–3.03 Å
Co ×4 at 0.0000 0.5000 0.2500; neighbours 4 S at 2.26 Å
S ×16 at 0.8512 0.3512 0.1348; neighbours 1 Co at 2.26 Å, 3 Pr at 2.77–3.03 Å, 2 Ba at 3.35 Å
S ×4 at 0.5000 0.5000 0.0000; neighbours 4 Pr at 2.92 Å, 2 Ba at 3.38 Å
Volume 204.6 Å³ per formula unit, formation energy -2.023 eV/atom

---

Sm2WO6
Space group P2/c (No. 13), 36 atoms in the conventional cell
Cell: a = 7.674 Å, b = 5.420 Å, c = 11.532 Å, β = 104.02 °
Sm ×2 at 0.5000 0.7349 0.7500; neighbours 8 O at 2.29–2.59 Å
Sm ×4 at 0.6954 0.1995 0.5770; neighbours 8 O at 2.28–3.04 Å
Sm ×2 at 0.0000 0.6848 0.7500; neighbours 8 O at 2.38–2.51 Å
W ×4 at 0.7815 0.2485 0.8889; neighbours 6 O at 1.84–2.10 Å
O ×4 at 0.5661 0.0286 0.8975; neighbours 1 W at 2.06 Å, 3 Sm at 2.29–2.41 Å
O ×4 at 0.6404 0.5017 0.9293; neighbours 1 W at 1.87 Å, 3 Sm at 2.31–3.04 Å
O ×4 at 0.7216 0.4643 0.7334; neighbours 1 W at 2.10 Å, 3 Sm at 2.28–2.41 Å
O ×4 at 0.7904 0.9944 0.7733; neighbours 1 W at 1.93 Å, 3 Sm at 2.38–2.59 Å
O ×4 at 0.8638 0.8539 0.5457; neighbours 1 W at 1.85 Å, 2 Sm at 2.35–2.51 Å
O ×4 at 0.0080 0.3614 0.8920; neighbours 1 W at 1.84 Å, 2 Sm at 2.38 Å
Volume 116.3 Å³ per formula unit, formation energy -3.248 eV/atom